Relaxed crystal structures (computed, ±0.7 kcal/mol per atom)

NiFe3P4O16
Space group Pm (No. 6), 24 atoms in the conventional cell
Cell: a = 4.721 Å, b = 5.712 Å, c = 9.679 Å, β = 90.38 °
Fe ×1 at 0.5550 0.5000 0.7728; neighbours 6 O at 1.92–2.12 Å
Fe ×1 at 0.4416 0.0000 0.2265; neighbours 6 O at 1.91–2.11 Å
Fe ×1 at 0.0553 0.0000 0.7242; neighbours 6 O at 1.90–2.12 Å
Ni ×1 at 0.9306 0.5000 0.2782; neighbours 6 O at 1.83–2.17 Å
P ×1 at 0.8923 0.0000 0.4089; neighbours 4 O at 1.50–1.57 Å
P ×1 at 0.6117 0.0000 0.9088; neighbours 4 O at 1.50–1.56 Å
P ×1 at 0.3918 0.5000 0.0982; neighbours 4 O at 1.51–1.55 Å
P ×1 at 0.1043 0.5000 0.5861; neighbours 4 O at 1.50–1.56 Å
O ×1 at 0.8261 0.0000 0.5614; neighbours 1 P at 1.51 Å, 1 Fe at 1.91 Å
O ×2 at 0.7398 0.7914 0.3341; neighbours 1 P at 1.57 Å, 1 Ni at 1.97 Å, 1 Fe at 2.11 Å
O ×1 at 0.7904 0.5000 0.6124; neighbours 1 P at 1.50 Å, 1 Fe at 1.92 Å
O ×1 at 0.7149 0.5000 0.1204; neighbours 1 P at 1.54 Å, 1 Ni at 1.83 Å
O ×2 at 0.7602 0.7921 0.8329; neighbours 1 P at 1.56 Å, 2 Fe at 2.01–2.12 Å
O ×1 at 0.6715 0.0000 0.0617; neighbours 1 P at 1.50 Å, 1 Fe at 1.94 Å
O ×1 at 0.3473 0.5000 0.9432; neighbours 1 P at 1.51 Å, 1 Fe at 1.92 Å
O ×2 at 0.2416 0.2911 0.1691; neighbours 1 P at 1.55 Å, 1 Fe at 1.99 Å, 1 Ni at 2.17 Å
O ×1 at 0.2969 0.0000 0.8816; neighbours 1 P at 1.51 Å, 1 Fe at 1.90 Å
O ×1 at 0.2067 0.0000 0.3866; neighbours 1 P at 1.50 Å, 1 Fe at 1.91 Å
O ×2 at 0.2564 0.2933 0.6623; neighbours 1 P at 1.56 Å, 2 Fe at 2.02–2.12 Å
O ×1 at 0.1674 0.5000 0.4324; neighbours 1 P at 1.52 Å, 1 Ni at 1.86 Å
Volume 261.0 Å³ per formula unit, formation energy -1161 kcal/mol

Li3Fe3NbO8
Space group P-1 (No. 2), 15 atoms in the conventional cell
Cell: a = 5.873 Å, b = 5.936 Å, c = 5.964 Å, α = 119.50 °, β = 119.21 °, γ = 90.43 °
Li ×1 at 0.5000 0.5000 0.5000; neighbours 6 O at 2.05–2.19 Å
Li ×1 at 0.5000 0.0000 0.5000; neighbours 6 O at 2.13–2.19 Å
Li ×1 at 0.5000 0.5000 0.0000; neighbours 6 O at 2.18–2.27 Å
Nb ×1 at 0.0000 0.0000 0.0000; neighbours 6 O at 1.99–2.02 Å
Fe ×1 at 0.0000 0.5000 0.5000; neighbours 6 O at 1.98–2.10 Å
Fe ×1 at 0.0000 0.0000 0.5000; neighbours 6 O at 2.02–2.15 Å
Fe ×1 at 0.0000 0.5000 0.0000; neighbours 6 O at 1.98–2.04 Å
O ×2 at 0.2066 0.7278 0.4600; neighbours 3 Fe at 1.98–2.02 Å, 2 Li at 2.19 Å
O ×2 at 0.7637 0.7569 0.5294; neighbours 1 Nb at 2.02 Å, 3 Li at 2.05–2.27 Å, 2 Fe at 2.07–2.12 Å
O ×2 at 0.7731 0.2494 0.0112; neighbours 1 Nb at 2.00 Å, 2 Fe at 2.04–2.10 Å, 2 Li at 2.19 Å
O ×2 at 0.7711 0.7515 0.9994; neighbours 1 Nb at 1.99 Å, 2 Fe at 2.02–2.15 Å, 2 Li at 2.14–2.18 Å
Volume 149.3 Å³ per formula unit, formation energy -719 kcal/mol

CuBiSe2
Space group R-3m (No. 166), 12 atoms in the conventional cell
Cell: a = 4.001 Å, c = 18.937 Å
Cu ×3 at 0.3333 0.6667 0.1667; neighbours 6 Se at 2.67 Å
Bi ×3 at 0.6667 0.3333 0.3333; neighbours 6 Se at 2.94 Å
Se ×6 at 0.6667 0.3333 0.0961; neighbours 3 Cu at 2.67 Å, 3 Bi at 2.94 Å
Volume 87.5 Å³ per formula unit, formation energy -21 kcal/mol
Same arrangement of atoms: NaYbO2, NaTmS2, CaRuN2, NaGdSe2

Relaxed crystal structure (±0.05 eV/atom)

TaCr2Re
Space group Immm (No. 71), 8 atoms in the conventional cell
Cell: a = 3.058 Å, b = 4.335 Å, c = 8.574 Å
Ta ×2 at 0.0000 0.0000 0.0000
Cr ×4 at 0.0000 0.5000 0.2467
Re ×2 at 0.5000 0.5000 0.0000
Volume 56.8 Å³ per formula unit, formation energy -0.043 eV/atom